## Crystal structures (computed, from a machine-learned potential, ±0.05 eV per atom)

MnNiCuSn
Space group F-43m (No. 216), 16 atoms in the conventional cell
Cell: a = 6.105 Å
Mn ×4 at 0.0000 0.5000 0.5000; neighbours 4 Ni at 2.64 Å, 4 Cu at 2.64 Å, 6 Sn at 3.05 Å
Cu ×4 at 0.2500 0.2500 0.7500; neighbours 4 Sn at 2.64 Å, 4 Mn at 2.64 Å, 6 Ni at 3.05 Å
Ni ×4 at 0.2500 0.7500 0.7500; neighbours 4 Sn at 2.64 Å, 4 Mn at 2.64 Å, 6 Cu at 3.05 Å
Sn ×4 at 0.0000 0.0000 0.5000; neighbours 4 Cu at 2.64 Å, 4 Ni at 2.64 Å, 6 Mn at 3.05 Å
Volume 56.9 Å³ per formula unit, formation energy -0.75 eV per formula unit

CuMnO2
Space group C2/m (No. 12), 8 atoms in the conventional cell
Cell: a = 5.564 Å, b = 2.881 Å, c = 5.871 Å, β = 103.93 °
Mn ×2 at 0.5000 0.5000 0.5000; neighbours 6 O at 1.93–2.24 Å
Cu ×2 at 0.5000 0.0000 0.0000; neighbours 2 O at 1.83 Å
O ×4 at 0.5951 0.0000 0.3216; neighbours 1 Cu at 1.83 Å, 3 Mn at 1.93–2.24 Å
Volume 45.7 Å³ per formula unit, formation energy -6.16 eV per formula unit

CuMn2O4
Space group P1 (No. 1), 56 atoms in the conventional cell
Cell: a = 5.764 Å, b = 5.967 Å, c = 19.360 Å, α = 84.31 °, β = 89.84 °, γ = 61.16 °
Mn ×1 at 0.8518 0.7972 0.0329; neighbours 4 O at 2.00–2.04 Å
Mn ×1 at 0.8757 0.2524 0.1239; neighbours 6 O at 1.89–1.95 Å
Mn ×1 at 0.6084 0.2746 0.2831; neighbours 4 O at 1.98–2.02 Å
Mn ×1 at 0.3724 0.7537 0.1255; neighbours 6 O at 1.92–2.22 Å
Mn ×1 at 0.3703 0.2521 0.1242; neighbours 6 O at 1.89–1.95 Å
Mn ×1 at 0.6307 0.7262 0.3764; neighbours 6 O at 1.91–2.16 Å
Mn ×1 at 0.1331 0.2256 0.3793; neighbours 6 O at 1.89–2.19 Å
Mn ×1 at 0.1370 0.7234 0.3772; neighbours 6 O at 1.88–1.96 Å
Mn ×1 at 0.3802 0.2470 0.6260; neighbours 6 O at 1.94–2.18 Å
Mn ×1 at 0.0027 0.4986 0.5011; neighbours 6 O at 1.90–1.98 Å
Mn ×1 at 0.8800 0.7458 0.6255; neighbours 6 O at 1.90–1.97 Å
Mn ×1 at 0.8813 0.2454 0.6258; neighbours 6 O at 1.95–2.17 Å
Mn ×1 at 0.1188 0.7759 0.8731; neighbours 6 O at 1.88–1.97 Å
Mn ×1 at 0.7573 0.9905 0.7501; neighbours 6 O at 1.90–1.97 Å
Mn ×1 at 0.6137 0.2760 0.8718; neighbours 6 O at 1.94–2.19 Å
Mn ×1 at 0.6086 0.7759 0.8731; neighbours 6 O at 1.88–1.97 Å
Cu ×1 at 0.4963 0.5082 0.9981; neighbours 6 O at 1.98–2.34 Å
Cu ×1 at 0.2450 0.9964 0.2507; neighbours 6 O at 1.95–2.32 Å
Cu ×1 at 0.3455 0.8158 0.5327; neighbours 4 O at 1.96–2.02 Å
Cu ×1 at 0.0908 0.3235 0.7814; neighbours 4 O at 2.02–2.04 Å
Cu ×1 at 0.8949 0.7038 0.2192; neighbours 4 O at 2.00–2.05 Å
Cu ×1 at 0.6632 0.1689 0.4708; neighbours 4 O at 1.99–2.03 Å
Cu ×1 at 0.4145 0.6758 0.7165; neighbours 4 O at 1.97–2.00 Å
Cu ×1 at 0.1356 0.2304 0.9644; neighbours 4 O at 1.98–2.02 Å
O ×1 at 0.6797 0.5885 0.0698; neighbours 3 Mn at 1.95–2.01 Å, 1 Cu at 1.98 Å
O ×1 at 0.5677 0.3636 0.1793; neighbours 4 Mn at 1.93–2.18 Å
O ×1 at 0.6806 0.1376 0.0706; neighbours 3 Mn at 1.92–2.00 Å, 1 Cu at 2.26 Å
O ×1 at 0.2315 0.5884 0.0700; neighbours 3 Mn at 1.94–2.01 Å, 1 Cu at 1.98 Å
O ×1 at 0.4174 0.0916 0.3196; neighbours 3 Mn at 1.89–2.10 Å, 1 Cu at 1.95 Å
O ×1 at 0.5140 0.9216 0.1781; neighbours 2 Mn at 1.92 Å, 2 Cu at 2.01–2.05 Å
O ×1 at 0.4350 0.6109 0.3227; neighbours 3 Mn at 1.88–2.00 Å, 1 Cu at 2.32 Å
O ×1 at 0.0614 0.3732 0.1759; neighbours 2 Mn at 1.89 Å, 2 Cu at 2.00–2.31 Å
O ×1 at 0.1770 0.1455 0.0675; neighbours 3 Mn at 1.92–2.22 Å, 1 Cu at 2.00 Å
O ×1 at 0.3246 0.8403 0.4309; neighbours 3 Mn at 1.90–2.15 Å, 1 Cu at 1.96 Å
O ×1 at 0.9818 0.0599 0.3251; neighbours 3 Mn at 1.93–2.02 Å, 1 Cu at 2.02 Å
O ×1 at 0.0609 0.9210 0.1782; neighbours 2 Mn at 1.93 Å, 2 Cu at 1.97–2.05 Å
O ×1 at 0.1631 0.6196 0.5644; neighbours 3 Mn at 1.90–2.17 Å, 1 Cu at 1.97 Å
O ×1 at 0.2807 0.3919 0.4354; neighbours 3 Mn at 1.94–1.98 Å, 1 Cu at 2.03 Å
O ×1 at 0.9411 0.6121 0.3224; neighbours 3 Mn at 1.93–2.19 Å, 1 Cu at 2.00 Å
O ×1 at 0.8433 0.8141 0.4385; neighbours 3 Mn at 1.93–1.99 Å, 1 Cu at 2.02 Å
O ×1 at 0.1701 0.1722 0.5633; neighbours 3 Mn at 1.94–1.98 Å, 1 Cu at 2.02 Å
O ×1 at 0.0540 0.3971 0.6758; neighbours 3 Mn at 1.95–1.97 Å, 1 Cu at 2.04 Å
O ×1 at 0.8520 0.3644 0.4413; neighbours 3 Mn at 1.90–2.16 Å, 1 Cu at 1.99 Å
O ×1 at 0.7235 0.6183 0.5644; neighbours 3 Mn at 1.91–2.17 Å, 1 Cu at 1.97 Å
O ×1 at 0.0357 0.8729 0.6872; neighbours 3 Mn at 1.90–2.17 Å, 1 Cu at 1.97 Å
O ×1 at 0.9209 0.1073 0.8148; neighbours 3 Mn at 1.94–1.97 Å, 1 Cu at 2.02 Å
O ×1 at 0.7056 0.0950 0.5762; neighbours 3 Mn at 1.95–1.96 Å, 1 Cu at 2.03 Å
O ×1 at 0.5945 0.3177 0.6892; neighbours 3 Mn at 1.95 Å, 1 Cu at 2.00 Å
O ×1 at 0.8078 0.8869 0.9277; neighbours 4 Mn at 1.94–2.19 Å
O ×1 at 0.9133 0.6776 0.8134; neighbours 3 Mn at 1.93–1.97 Å, 1 Cu at 2.02 Å
O ×1 at 0.5967 0.8732 0.6874; neighbours 3 Mn at 1.90–2.18 Å, 1 Cu at 1.97 Å
O ×1 at 0.4761 0.1075 0.8148; neighbours 3 Mn at 1.94–1.97 Å, 1 Cu at 2.02 Å
O ×1 at 0.7578 0.4424 0.9251; neighbours 2 Mn at 1.92–1.94 Å, 2 Cu at 1.99–2.02 Å
O ×1 at 0.3027 0.8970 0.9249; neighbours 2 Mn at 1.88 Å, 2 Cu at 1.98–2.34 Å
O ×1 at 0.4196 0.6651 0.8185; neighbours 3 Mn at 1.89–2.18 Å, 1 Cu at 1.97 Å
O ×1 at 0.3022 0.4424 0.9251; neighbours 2 Mn at 1.92–1.94 Å, 2 Cu at 1.99–2.02 Å
Volume 72.5 Å³ per formula unit, formation energy -11.68 eV per formula unit

Cu3Mn3O8
Space group P4_32_12 (No. 96), 56 atoms in the conventional cell
Cell: a = 8.166 Å, c = 8.424 Å
Mn ×4 at 0.3719 0.6281 0.2500; neighbours 6 O at 1.87–1.96 Å
Mn ×8 at 0.8796 0.3757 0.5093; neighbours 6 O at 1.89–1.95 Å
Cu ×8 at 0.5118 0.2563 0.3706; neighbours 4 O at 1.96–2.02 Å
Cu ×4 at 0.1281 0.8719 0.7500; neighbours 6 O at 2.01–2.23 Å
O ×8 at 0.6286 0.1120 0.2190; neighbours 2 Mn at 1.92–1.94 Å, 2 Cu at 1.98–2.01 Å
O ×8 at 0.3550 0.4000 0.2626; neighbours 2 Mn at 1.87–1.89 Å, 2 Cu at 1.96–2.23 Å
O ×8 at 0.6484 0.3826 0.5224; neighbours 2 Mn at 1.89–1.93 Å, 2 Cu at 1.99–2.02 Å
O ×8 at 0.8853 0.6324 0.9904; neighbours 3 Mn at 1.93–1.96 Å, 1 Cu at 2.02 Å
Volume 140.4 Å³ per formula unit, formation energy -20.58 eV per formula unit

CuMn2O4
Space group Cm (No. 8), 84 atoms in the conventional cell
Cell: a = 10.455 Å, b = 5.745 Å, c = 14.567 Å, β = 94.58 °
Mn ×2 at 0.4851 0.5000 0.0031; neighbours 4 O at 2.01 Å
Mn ×4 at 0.4162 0.7527 0.7913; neighbours 6 O at 1.89–1.95 Å
Mn ×2 at 0.1566 0.5000 0.6695; neighbours 4 O at 2.00–2.03 Å
Mn ×2 at 0.1672 0.0000 0.7928; neighbours 6 O at 1.93–2.23 Å
Mn ×4 at 0.0864 0.7529 0.4572; neighbours 6 O at 1.89–1.97 Å
Mn ×2 at 0.3379 0.5000 0.4582; neighbours 6 O at 1.93–2.19 Å
Mn ×4 at 0.2461 0.2498 0.1268; neighbours 6 O at 1.91–1.95 Å
Mn ×2 at 0.1668 0.5000 0.2928; neighbours 6 O at 1.93–2.18 Å
Mn ×2 at 0.4959 0.0000 0.1273; neighbours 6 O at 1.93–2.21 Å
Cu ×2 at 0.1752 0.5000 0.9154; neighbours 4 O at 1.99–2.04 Å
Cu ×2 at 0.3454 0.0000 0.5785; neighbours 4 O at 1.97–2.02 Å
Cu ×2 at 0.3302 0.0000 0.9585; neighbours 6 O at 1.97–2.31 Å
Cu ×2 at 0.0035 0.0000 0.2479; neighbours 4 O at 1.97–2.03 Å
Cu ×2 at 0.0007 0.0000 0.6241; neighbours 6 O at 1.98–2.32 Å
Cu ×2 at 0.3304 0.0000 0.3369; neighbours 4 O at 1.97–2.02 Å
O ×2 at 0.4941 0.0000 0.8611; neighbours 2 Mn at 1.89 Å, 2 Cu at 1.99–2.31 Å
O ×4 at 0.2697 0.7732 0.8628; neighbours 2 Mn at 1.92 Å, 2 Cu at 1.97–2.04 Å
O ×2 at 0.3430 0.0000 0.7162; neighbours 3 Mn at 1.92–2.23 Å, 1 Cu at 2.01 Å
O ×2 at 0.1652 0.0000 0.5266; neighbours 2 Mn at 1.89 Å, 2 Cu at 1.97–2.32 Å
O ×4 at 0.0651 0.7751 0.7198; neighbours 3 Mn at 1.94–2.02 Å, 1 Cu at 1.98 Å
O ×2 at 0.4917 0.5000 0.8655; neighbours 4 Mn at 1.94–2.19 Å
O ×4 at 0.4399 0.2724 0.5284; neighbours 2 Mn at 1.92 Å, 2 Cu at 1.98–2.02 Å
O ×2 at 0.0122 0.0000 0.3837; neighbours 3 Mn at 1.91–2.19 Å, 1 Cu at 1.97 Å
O ×2 at 0.3204 0.5000 0.1997; neighbours 3 Mn at 1.91–2.18 Å, 1 Cu at 1.99 Å
O ×4 at 0.2350 0.2764 0.3829; neighbours 3 Mn at 1.93–1.97 Å, 1 Cu at 2.02 Å
O ×2 at 0.3399 0.5000 0.7206; neighbours 3 Mn at 1.92–2.00 Å, 1 Cu at 2.28 Å
O ×2 at 0.1625 0.5000 0.5307; neighbours 4 Mn at 1.94–2.19 Å
O ×4 at 0.0989 0.2764 0.2003; neighbours 3 Mn at 1.94 Å, 1 Cu at 2.03 Å
O ×2 at 0.1712 0.5000 0.0521; neighbours 3 Mn at 1.93–2.21 Å, 1 Cu at 2.00 Å
O ×2 at 0.0133 0.5000 0.3827; neighbours 3 Mn at 1.93–2.15 Å, 1 Cu at 1.97 Å
O ×4 at 0.3942 0.7743 0.0552; neighbours 3 Mn at 1.93–2.02 Å, 1 Cu at 1.99 Å
O ×2 at 0.3209 0.0000 0.2003; neighbours 3 Mn at 1.92–2.19 Å, 1 Cu at 1.98 Å
O ×2 at 0.1679 0.0000 0.0567; neighbours 3 Mn at 1.91–2.01 Å, 1 Cu at 2.30 Å
Volume 72.7 Å³ per formula unit, formation energy -11.69 eV per formula unit

CuMn5O12
Space group P-1 (No. 2), 18 atoms in the conventional cell
Cell: a = 4.934 Å, b = 4.946 Å, c = 8.982 Å, α = 90.28 °, β = 90.13 °, γ = 119.46 °
Mn ×2 at 0.8333 0.6668 0.5000; neighbours 6 O at 1.90 Å
Mn ×2 at 0.3357 0.6644 1.0000; neighbours 6 O at 1.87–1.92 Å, 1 Mn at 2.80 Å
Mn ×1 at 0.5000 0.0000 0.5000; neighbours 6 O at 1.90 Å
Cu ×1 at 0.0000 0.0000 0.0000; neighbours 6 O at 1.89–2.01 Å
O ×2 at 0.9982 0.6663 0.8952; neighbours 1 Cu at 1.89 Å, 2 Mn at 1.91 Å
O ×2 at 0.6501 0.6502 0.1105; neighbours 2 Mn at 1.87 Å, 1 Cu at 2.01 Å
O ×2 at 0.8338 0.3344 0.6058; neighbours 3 Mn at 1.90 Å
O ×2 at 0.5002 0.6677 0.6055; neighbours 3 Mn at 1.90 Å
O ×2 at 0.8329 0.9992 0.3944; neighbours 3 Mn at 1.90 Å
O ×2 at 0.6666 0.9982 0.8953; neighbours 1 Cu at 1.89 Å, 2 Mn at 1.91 Å
Volume 190.8 Å³ per formula unit, formation energy -26.50 eV per formula unit

---

## Crystal structures (±0.7 kcal/mol per atom)

Cu11Mn13O32
Space group C2/m (No. 12), 112 atoms in the conventional cell
Cell: a = 10.432 Å, b = 5.742 Å, c = 19.109 Å, β = 97.57 °
Mn ×8 at 0.1371 0.7462 0.6260; neighbours 6 O at 1.88–1.98 Å
Mn ×4 at 0.2527 0.0000 0.7515; neighbours 6 O at 1.90–1.95 Å
Mn ×4 at 0.1133 0.5000 0.3733; neighbours 6 O at 1.93–2.19 Å
Mn ×8 at 0.1316 0.7522 0.1248; neighbours 6 O at 1.89–1.97 Å
Mn ×2 at 0.0000 0.0000 0.0000; neighbours 6 O at 1.93–2.20 Å
Cu ×4 at 0.4148 0.5000 0.7173; neighbours 4 O at 1.95–2.01 Å
Cu ×4 at 0.3608 0.5000 0.5325; neighbours 4 O at 1.97–2.01 Å
Cu ×4 at 0.0947 0.5000 0.7863; neighbours 4 O at 1.98 Å
Cu ×2 at 0.0000 0.5000 0.5000; neighbours 6 O at 1.98–2.32 Å
Cu ×4 at 0.3807 0.5000 0.1260; neighbours 6 O at 1.98–2.24 Å
Cu ×4 at 0.1433 0.5000 0.9658; neighbours 4 O at 1.96–1.99 Å
O ×8 at 0.4678 0.2292 0.5732; neighbours 2 Mn at 1.92 Å, 2 Cu at 1.98–2.01 Å
O ×4 at 0.1958 0.5000 0.5735; neighbours 2 Mn at 1.88 Å, 2 Cu at 1.98–2.32 Å
O ×8 at 0.3055 0.7781 0.6843; neighbours 3 Mn at 1.94–1.96 Å, 1 Cu at 2.01 Å
O ×4 at 0.0907 0.0000 0.6879; neighbours 3 Mn at 1.95–1.98 Å, 1 Cu at 1.99 Å
O ×4 at 0.1899 0.0000 0.5706; neighbours 3 Mn at 1.92–2.19 Å, 1 Cu at 1.97 Å
O ×4 at 0.0824 0.5000 0.6819; neighbours 3 Mn at 1.90–2.17 Å, 1 Cu at 1.98 Å
O ×4 at 0.1787 0.5000 0.0689; neighbours 2 Mn at 1.90 Å, 2 Cu at 1.96–2.24 Å
O ×8 at 0.2964 0.7241 0.1841; neighbours 2 Mn at 1.90–1.94 Å, 2 Cu at 1.98 Å
O ×8 at 0.4647 0.2720 0.0693; neighbours 2 Mn at 1.92 Å, 2 Cu at 1.98 Å
O ×4 at 0.0835 0.0000 0.1807; neighbours 2 Mn at 1.89 Å, 2 Cu at 1.95–2.23 Å
O ×4 at 0.1864 0.0000 0.0687; neighbours 3 Mn at 1.91–2.20 Å, 1 Cu at 1.97 Å
O ×4 at 0.0832 0.5000 0.1863; neighbours 3 Mn at 1.95–1.97 Å, 1 Cu at 1.99 Å
Volume 567.3 Å³ per formula unit, formation energy -1955 kcal/mol

Cu6MnO8
Space group Immm (No. 71), 30 atoms in the conventional cell
Cell: a = 6.077 Å, b = 6.678 Å, c = 9.082 Å
Mn ×2 at 0.0000 0.5000 0.5000; neighbours 8 O at 2.01–2.35 Å
Cu ×2 at 0.5000 0.5000 0.5000; neighbours 4 O at 1.95 Å
Cu ×8 at 0.2500 0.7500 0.2500; neighbours 4 O at 1.87–1.95 Å
Cu ×2 at 0.0000 0.0000 0.5000; neighbours 4 O at 1.81 Å
O ×8 at 0.7573 0.0000 0.8601; neighbours 3 Cu at 1.95 Å, 1 Mn at 2.01 Å
O ×8 at 0.0000 0.1997 0.6354; neighbours 3 Cu at 1.81–1.87 Å, 1 Mn at 2.35 Å
Volume 184.3 Å³ per formula unit, formation energy -310 kcal/mol

CuMnO4
Space group P2/m (No. 10), 6 atoms in the conventional cell
Cell: a = 4.213 Å, b = 2.778 Å, c = 5.101 Å, β = 100.65 °
Mn ×1 at 0.0000 0.0000 0.0000; neighbours 6 O at 1.86–1.89 Å, 2 Mn at 2.78 Å
Cu ×1 at 0.5000 0.5000 0.5000; neighbours 6 O at 1.84–2.45 Å
O ×2 at 0.2431 0.0000 0.3512; neighbours 2 Cu at 1.84 Å, 1 Mn at 1.89 Å
O ×2 at 0.2382 0.5000 0.8908; neighbours 2 Mn at 1.86 Å, 1 Cu at 2.45 Å
Volume 58.7 Å³ per formula unit, formation energy -133 kcal/mol